Crystal structures (calculated, ±5 kJ/mol per atom)

### CuMn3P4O16
Space group Pm (No. 6), 24 atoms in the conventional cell
Cell: a = 4.811 Å, b = 5.901 Å, c = 9.692 Å, β = 91.47 °
Mn ×1 at 0.5764 0.0000 0.7882; neighbours 6 O at 1.85–2.30 Å
Mn ×1 at 0.4268 0.5000 0.2079; neighbours 6 O at 1.87–2.28 Å
Mn ×1 at 0.0771 0.5000 0.7146; neighbours 6 O at 1.85–2.31 Å
Cu ×1 at 0.8683 0.0000 0.3037; neighbours 4 O at 1.81–1.86 Å
P ×1 at 0.9234 0.5000 0.3974; neighbours 4 O at 1.51–1.55 Å
P ×1 at 0.6026 0.5000 0.9016; neighbours 4 O at 1.52–1.55 Å
P ×1 at 0.3992 0.0000 0.1017; neighbours 4 O at 1.52–1.55 Å
P ×1 at 0.0831 0.0000 0.6014; neighbours 4 O at 1.52–1.55 Å
O ×1 at 0.8648 0.5000 0.5510; neighbours 1 P at 1.52 Å, 1 Mn at 1.86 Å
O ×2 at 0.7660 0.3024 0.3237; neighbours 1 P at 1.55 Å, 1 Cu at 1.86 Å, 1 Mn at 2.28 Å
O ×1 at 0.7718 0.0000 0.6254; neighbours 1 P at 1.52 Å, 1 Mn at 1.86 Å
O ×1 at 0.7168 0.0000 0.1312; neighbours 1 P at 1.55 Å, 1 Cu at 1.81 Å
O ×2 at 0.7452 0.2979 0.8300; neighbours 1 P at 1.55 Å, 2 Mn at 1.97–2.31 Å
O ×1 at 0.6593 0.5000 0.0562; neighbours 1 P at 1.52 Å, 1 Mn at 1.87 Å
O ×1 at 0.3637 0.0000 0.9441; neighbours 1 P at 1.53 Å, 1 Mn at 1.85 Å
O ×2 at 0.2638 0.7915 0.1642; neighbours 1 P at 1.52 Å, 1 Mn at 1.93 Å
O ×1 at 0.2880 0.5000 0.8768; neighbours 1 P at 1.53 Å, 1 Mn at 1.85 Å
O ×1 at 0.2329 0.5000 0.3745; neighbours 1 P at 1.51 Å, 1 Mn at 1.89 Å
O ×2 at 0.2363 0.7984 0.6713; neighbours 1 P at 1.55 Å, 2 Mn at 1.97–2.30 Å
O ×1 at 0.1230 0.0000 0.4458; neighbours 1 P at 1.53 Å, 1 Cu at 1.82 Å
Volume 275.1 Å³ per formula unit, formation energy -4986 kJ/mol

---

### SrEuSeS
Space group R3m (No. 160), 12 atoms in the conventional cell
Cell: a = 4.292 Å, c = 21.084 Å
Sr ×3 at 0.3333 0.6667 0.1695; neighbours 3 S at 3.01 Å, 3 Se at 3.08 Å
Eu ×3 at 0.6667 0.3333 0.3306; neighbours 3 S at 2.99 Å, 3 Se at 3.06 Å
Se ×3 at 0.6667 0.3333 0.0826; neighbours 3 Eu at 3.06 Å, 3 Sr at 3.08 Å
S ×3 at 0.0000 0.0000 0.2509; neighbours 3 Eu at 2.99 Å, 3 Sr at 3.01 Å
Volume 112.1 Å³ per formula unit, formation energy -933 kJ/mol

---

### CsEuP4O12
Space group P2_1/c (No. 14), 72 atoms in the conventional cell
Cell: a = 10.317 Å, b = 8.934 Å, c = 12.888 Å, β = 123.92 °
Cs ×4 at 0.7224 0.4353 0.5417; neighbours 14 O at 3.05–3.87 Å
Eu ×4 at 0.8170 0.7268 0.8189; neighbours 8 O at 2.34–2.45 Å
P ×4 at 0.8258 0.3255 0.8666; neighbours 4 O at 1.48–1.61 Å
P ×4 at 0.4702 0.5277 0.2153; neighbours 4 O at 1.48–1.60 Å
P ×4 at 0.6981 0.8941 0.5257; neighbours 4 O at 1.48–1.60 Å
P ×4 at 0.8858 0.0936 0.7413; neighbours 4 O at 1.48–1.60 Å
O ×4 at 0.6268 0.5959 0.2962; neighbours 1 P at 1.48 Å, 1 Eu at 2.41 Å, 1 Cs at 3.09 Å
O ×4 at 0.4592 0.4564 0.0964; neighbours 2 P at 1.60 Å
O ×4 at 0.4236 0.4170 0.2751; neighbours 1 P at 1.49 Å, 1 Eu at 2.43 Å, 2 Cs at 3.08–3.68 Å
O ×4 at 0.8716 0.4665 0.8348; neighbours 1 P at 1.48 Å, 1 Eu at 2.37 Å, 1 Cs at 3.20 Å
O ×4 at 0.7992 0.6622 0.9862; neighbours 1 P at 1.48 Å, 1 Eu at 2.34 Å, 1 Cs at 3.83 Å
O ×4 at 0.6604 0.7911 0.5958; neighbours 1 P at 1.48 Å, 1 Eu at 2.45 Å, 2 Cs at 3.39–3.87 Å
O ×4 at 0.0709 0.7464 0.0099; neighbours 1 P at 1.48 Å, 1 Eu at 2.40 Å, 1 Cs at 3.07 Å
O ×4 at 0.7773 0.2068 0.7571; neighbours 2 P at 1.60 Å, 1 Cs at 3.23 Å
O ×4 at 0.7648 0.0498 0.5987; neighbours 2 P at 1.59 Å, 1 Cs at 3.50 Å
O ×4 at 0.9836 0.6795 0.7466; neighbours 1 P at 1.48 Å, 1 Eu at 2.41 Å, 2 Cs at 3.32–3.55 Å
O ×4 at 0.9235 0.9613 0.8228; neighbours 1 P at 1.48 Å, 1 Eu at 2.35 Å, 1 Cs at 3.05 Å
O ×4 at 0.3413 0.6575 0.1530; neighbours 2 P at 1.60 Å, 1 Cs at 3.32 Å
Volume 246.4 Å³ per formula unit, formation energy -4758 kJ/mol

---

### LiAgO2
Space group P2/m (No. 10), 8 atoms in the conventional cell
Cell: a = 5.136 Å, b = 3.057 Å, c = 5.976 Å, β = 92.45 °
Li ×2 at 0.0234 0.0000 0.7637; neighbours 4 O at 1.89–1.98 Å
Ag ×1 at 0.5000 0.5000 0.0000; neighbours 4 O at 1.99 Å
Ag ×1 at 0.5000 0.5000 0.5000; neighbours 2 O at 2.14 Å
O ×2 at 0.1024 0.5000 0.5932; neighbours 1 O at 1.50 Å, 2 Li at 1.89 Å, 1 Ag at 2.14 Å
O ×2 at 0.7427 0.0000 0.9637; neighbours 2 Li at 1.91–1.98 Å, 2 Ag at 1.99 Å
Volume 46.9 Å³ per formula unit, formation energy -306 kJ/mol

---

### Ba4Cu6La2O13
Space group Fmmm (No. 69), 100 atoms in the conventional cell
Cell: a = 7.758 Å, b = 7.907 Å, c = 23.649 Å
Ba ×16 at 0.2427 0.0000 0.4054; neighbours 9 O at 2.72–2.92 Å
La ×8 at 0.2500 0.0000 0.2500; neighbours 8 O at 2.48–2.52 Å
Cu ×16 at 0.0000 0.2518 0.3255; neighbours 5 O at 1.95–2.34 Å
Cu ×8 at 0.5000 0.7630 0.0000; neighbours 3 O at 1.81–1.87 Å
O ×8 at 0.0000 0.0000 0.3179; neighbours 2 Cu at 2.00 Å, 2 La at 2.52 Å, 2 Ba at 2.80 Å
O ×8 at 0.5000 0.0000 0.3152; neighbours 2 Cu at 1.98 Å, 2 La at 2.48 Å, 2 Ba at 2.92 Å
O ×16 at 0.2500 0.2500 0.3161; neighbours 2 Cu at 1.95 Å, 2 La at 2.52 Å, 2 Ba at 2.89 Å
O ×16 at 0.0000 0.2729 0.4244; neighbours 2 Cu at 1.81–2.34 Å, 4 Ba at 2.72–2.90 Å
O ×4 at 0.0000 0.0000 0.5000; neighbours 2 Cu at 1.87 Å, 4 Ba at 2.92 Å
Volume 362.7 Å³ per formula unit, formation energy -5103 kJ/mol

---

### KAu2
Space group P6_3/mmc (No. 194), 12 atoms in the conventional cell
Cell: a = 5.601 Å, c = 9.705 Å
K ×4 at 0.3333 0.6667 0.5608; neighbours 12 Au at 3.29–3.42 Å, 4 K at 3.44–3.67 Å
Au ×6 at 0.3340 0.1670 0.7500; neighbours 6 Au at 2.80–2.92 Å, 6 K at 3.35–3.42 Å
Au ×2 at 0.0000 0.0000 0.5000; neighbours 6 Au at 2.92 Å, 6 K at 3.29 Å
Volume 65.9 Å³ per formula unit, formation energy -49 kJ/mol